Reaction energies between solids at 0 K (computed, from a machine-learned potential)

Li2Se + SrO ⟶ Li2O + SrSe   -47 ± 14 kJ/mol
2 AgF + BeS ⟶ Ag2S + BeF2   -399 ± 13 kJ/mol
Li2S + Na2O ⟶ Li2O + Na2S   -112 ± 13 kJ/mol
2 Sc2Se3 + 3 HfS2 ⟶ 2 Sc2S3 + 3 HfSe2   -24 ± 60 kJ/mol
Li2Te + 2 RbCl ⟶ 2 LiCl + Rb2Te   60 ± 20 kJ/mol
Cd3N2 + Lu2Se3 ⟶ 3 CdSe + 2 LuN   -415 ± 30 kJ/mol
3 BeI2 + 2 GaF3 ⟶ 3 BeF2 + 2 GaI3   -654 ± 12 kJ/mol
Zn3N2 + Al2Se3 ⟶ 3 ZnSe + 2 AlN   -632 ± 30 kJ/mol

3 CsCl + AlF3 → 3 CsF + AlCl3   4.87 ± 0.07 eV
3 K2O + La2Te3 → 3 K2Te + La2O3   -9.21 ± 0.4 eV
3 CaBr2 + 2 LaI3 → 3 CaI2 + 2 LaBr3   -0.20 ± 0.12 eV
3 CaO + Y2Se3 → 3 CaSe + Y2O3   -3.09 ± 0.3 eV
Rb2O + ZnTe → Rb2Te + ZnO   -2.60 ± 0.15 eV
2 NaF + CaS → Na2S + CaF2   0.24 ± 0.14 eV
2 YCl3 + Gd2S3 → Y2S3 + 2 GdCl3   -0.16 ± 0.3 eV
3 LiF + LaBr3 → 3 LiBr + LaF3   -0.15 ± 0.07 eV

CaBr2 + SrF2 = CaF2 + SrBr2
Formation energies (kJ/mol): CaBr2 -672; SrF2 -1232; CaF2 -1233; SrBr2 -710.
ΔE = 1×(-1233) + 1×(-710) − 1×(-672) − 1×(-1232) = -39 ± 4 kJ/mol

2 LiBr + BaCl2 = 2 LiCl + BaBr2
Formation energies (kJ/mol): LiBr -344.7; BaCl2 -865.1; LiCl -410.0; BaBr2 -747.5.
ΔE = 2×(-410.0) + 1×(-747.5) − 2×(-344.7) − 1×(-865.1) ≈ -13 ± 5 kJ/mol

MgTe + ZnSe = MgSe + ZnTe
Formation energies (kJ/mol): MgTe -208; ZnSe -178; MgSe -294; ZnTe -117.
ΔE = 1×(-294) + 1×(-117) − 1×(-208) − 1×(-178) = -25 ± 12 kJ/mol